GCoIn5 in P4/mmm (No. 123): G = Ce, Tb, Dy, Er and Yb (computed, machine-learned potential, ±1.2 kcal/mol per atom)

- CeCoIn5: a 4.562 Å, c 7.476 Å, volume per formula unit 155.6 Å³, formation energy -65 kcal/mol
- TbCoIn5: a 4.512 Å, c 7.390 Å, volume per formula unit 150.4 Å³, formation energy -60 kcal/mol
- DyCoIn5: a 4.505 Å, c 7.381 Å, volume per formula unit 149.8 Å³, formation energy -60 kcal/mol
- ErCoIn5: a 4.496 Å, c 7.355 Å, volume per formula unit 148.7 Å³, formation energy -58 kcal/mol
- YbCoIn5: a 4.519 Å, c 7.390 Å, volume per formula unit 150.9 Å³, formation energy -49 kcal/mol